## Relaxed crystal structures (computed, ±0.7 kcal/mol per atom)

LiCo2FeO6
Space group C2/m (No. 12), 20 atoms in the conventional cell
Cell: a = 12.087 Å, b = 2.815 Å, c = 5.780 Å, β = 104.90 °
Li ×2; neighbours 6 O at 2.03–2.14 Å
Fe ×2; neighbours 6 O at 1.85–1.91 Å
Co ×4; neighbours 6 O at 1.86–1.90 Å
O ×4; neighbours 1 Fe at 1.85 Å, 2 Co at 1.88 Å
O ×4; neighbours 1 Co at 1.90 Å, 2 Fe at 1.91 Å, 2 Li at 2.14 Å
O ×4; neighbours 3 Co at 1.86–1.89 Å, 1 Li at 2.03 Å
Volume 95.0 Å³ per formula unit, formation energy -309 kcal/mol

Pb13Cl6O10
Space group C2/c (No. 15), 116 atoms in the conventional cell
Cell: a = 16.058 Å, b = 6.967 Å, c = 23.434 Å, β = 97.72 °
Pb ×8; neighbours 2 O at 2.16–2.21 Å, 2 Cl at 2.81–3.17 Å
Pb ×8; neighbours 2 O at 2.17–2.24 Å, 4 Cl at 2.95–3.42 Å
Pb ×8; neighbours 3 O at 2.19–2.32 Å, 3 Cl at 3.21–3.35 Å
Pb ×8; neighbours 4 O at 2.28–2.82 Å, 2 Cl at 3.27–3.40 Å
Pb ×8; neighbours 4 O at 2.32–2.41 Å, 2 Cl at 3.41–3.49 Å
Pb ×8; neighbours 4 O at 2.30–2.52 Å, 3 Cl at 3.34–3.51 Å
Pb ×4; neighbours 2 O at 2.21 Å, 4 Cl at 2.96–3.46 Å
Cl ×8; neighbours 8 Pb at 2.96–3.51 Å
Cl ×8; neighbours 5 Pb at 2.95–3.42 Å
Cl ×8; neighbours 5 Pb at 2.81–3.46 Å
O ×8; neighbours 4 Pb at 2.21–2.82 Å
O ×8; neighbours 4 Pb at 2.28–2.32 Å
O ×8; neighbours 4 Pb at 2.19–2.36 Å
O ×8; neighbours 4 Pb at 2.17–2.41 Å
O ×8; neighbours 4 Pb at 2.16–2.52 Å
Volume 649.5 Å³ per formula unit, formation energy -814 kcal/mol


## Ternary oxides from SiO2 and oxides of the 3d metals (±0.08 eV)

Mn: reaction MnO + SiO2 → MnSiO3; reaction energy per formula unit formed -0.30 eV. Co: reaction CoO + SiO2 → CoSiO3; reaction energy per formula unit formed -0.16 eV. Cu: reaction CuO + SiO2 → CuSiO3; reaction energy per formula unit formed 0.08 eV. Zn: reaction ZnO + SiO2 → ZnSiO3; reaction energy per formula unit formed -0.02 eV.